## Crystal structure (computed, ±1.2 kcal/mol per atom)

Nd3NiGe2
Space group Pnma (No. 62), 24 atoms in the conventional cell
Cell: a = 11.730 Å, b = 4.245 Å, c = 11.444 Å
Nd ×4 at 0.0556 0.2500 0.8743; neighbours 1 Ni at 2.90 Å, 5 Ge at 3.05–3.26 Å, 11 Nd at 3.81–4.24 Å
Nd ×4 at 0.2181 0.2500 0.1981; neighbours 2 Ni at 2.89 Å, 5 Ge at 3.05–3.65 Å, 10 Nd at 3.50–4.24 Å
Nd ×4 at 0.3802 0.2500 0.9417; neighbours 3 Ni at 3.02–3.04 Å, 5 Ge at 3.03–3.12 Å, 9 Nd at 3.50–4.24 Å
Ni ×4 at 0.1277 0.2500 0.6317; neighbours 3 Ge at 2.53 Å, 6 Nd at 2.89–3.04 Å
Ge ×4 at 0.4777 0.2500 0.1865; neighbours 2 Ni at 2.54 Å, 7 Nd at 3.03–3.11 Å
Ge ×4 at 0.3045 0.2500 0.5043; neighbours 1 Ni at 2.53 Å, 8 Nd at 3.07–3.65 Å
Volume 142.4 Å³ per formula unit, formation energy −116 kcal/mol